# Crystal structures (computed, from a machine-learned potential, ±0.05 eV per atom)

### Pt5AgP
Space group P4/mmm (No. 123), 7 atoms in the conventional cell
Cell: a = 3.897 Å, c = 6.969 Å
Ag ×1 at 0.5000 0.5000 0.0000
P ×1 at 0.0000 0.0000 0.5000
Pt ×1 at 0.0000 0.0000 0.0000
Pt ×4 at 0.5000 0.0000 0.7035
Volume 105.8 Å³ per formula unit, formation energy -1.05 eV per formula unit

### RbAg5P2S8
Space group Pbca (No. 61), 128 atoms in the conventional cell
Cell: a = 12.532 Å, b = 17.732 Å, c = 12.535 Å
Rb ×8 at 0.2367 0.7466 0.4619
Ag ×8 at 0.4798 0.8709 0.4955
Ag ×8 at 0.2405 0.6166 0.2430
Ag ×8 at 0.2543 0.8803 0.2426
Ag ×8 at 0.4409 0.5313 0.1889
Ag ×8 at 0.4777 0.8857 0.0184
P ×8 at 0.2554 0.9958 0.4797
P ×8 at 0.4805 0.7490 0.2475
S ×8 at 0.3501 0.5585 0.3899
S ×8 at 0.3640 0.9492 0.3761
S ×8 at 0.0492 0.6519 0.3177
S ×8 at 0.0508 0.8455 0.3075
S ×8 at 0.3239 0.7485 0.2044
S ×8 at 0.0047 0.7427 0.0931
S ×8 at 0.1601 0.9349 0.0811
S ×8 at 0.1694 0.5795 0.0636
Volume 348.2 Å³ per formula unit, formation energy -6.87 eV per formula unit

### Rb2Ag2SnP3Se9
Space group P2_1/c (No. 14), 68 atoms in the conventional cell
Cell: a = 11.134 Å, b = 7.609 Å, c = 23.703 Å, β = 113.68 °
Rb ×4 at 0.4202 0.0671 0.1767
Rb ×4 at 0.2417 0.9293 0.4938
Ag ×4 at 0.9322 0.7622 0.2320
Ag ×4 at 0.9335 0.4173 0.3477
Sn ×4 at 0.2077 0.4443 0.3892
P ×4 at 0.4002 0.1149 0.3435
P ×4 at 0.2683 0.8769 0.3225
P ×4 at 0.9361 0.6211 0.4899
Se ×4 at 0.5877 0.0285 0.3504
Se ×4 at 0.4051 0.2130 0.4331
Se ×4 at 0.6953 0.8058 0.2285
Se ×4 at 0.7384 0.2617 0.2619
Se ×4 at 0.0792 0.9587 0.3230
Se ×4 at 0.3801 0.7072 0.4030
Se ×4 at 0.9120 0.7171 0.3997
Se ×4 at 0.9702 0.1883 0.4385
Se ×4 at 0.2542 0.4748 0.5116
Volume 459.7 Å³ per formula unit, formation energy -8.82 eV per formula unit

### Ag7PS6
Space group P2_13 (No. 198), 56 atoms in the conventional cell
Cell: a = 10.329 Å
Ag ×12 at 0.7333 0.4264 0.4026
Ag ×12 at 0.5080 0.2757 0.4850
Ag ×4 at 0.8472 0.3472 0.1528
P ×4 at 0.2514 0.7514 0.7486
S ×4 at 0.3669 0.8669 0.6331
S ×12 at 0.8534 0.3698 0.6312
S ×4 at 0.7133 0.2133 0.2867
S ×4 at 0.9817 0.4817 0.0183
Volume 275.5 Å³ per formula unit, formation energy -3.01 eV per formula unit

### AgPS3
Space group C2/m (No. 12), 20 atoms in the conventional cell
Cell: a = 11.184 Å, b = 6.887 Å, c = 6.781 Å, β = 127.25 °
Ag ×4 at 0.0000 0.7242 0.0000
P ×4 at 0.6555 0.0000 0.7178
S ×4 at 0.2883 0.0000 0.9394
S ×4 at 0.0000 0.2753 0.5000
S ×4 at 0.1797 0.0000 0.3153
Volume 103.9 Å³ per formula unit, formation energy -1.25 eV per formula unit

### Ag3PS4
Space group Pmn2_1 (No. 31), 16 atoms in the conventional cell
Cell: a = 7.592 Å, b = 6.850 Å, c = 6.493 Å
Ag ×4 at 0.7736 0.2984 0.9305
Ag ×2 at 0.0000 0.1459 0.3778
P ×2 at 0.5000 0.1949 0.4050
S ×4 at 0.2797 0.3434 0.3078
S ×2 at 0.0000 0.0771 0.7750
S ×2 at 0.5000 0.1928 0.7187
Volume 168.8 Å³ per formula unit, formation energy -2.10 eV per formula unit